## Crystal structure (calculated, ±0.07 eV per atom)

### HoPaRu2
Space group Fm-3m (No. 225), 16 atoms in the conventional cell
Cell: a = 6.775 Å
Ho ×4 at 0.0000 0.5000 0.5000; neighbours 8 Ru at 2.93 Å, 6 Pa at 3.39 Å, 12 Ho at 4.79 Å
Pa ×4 at 0.0000 0.5000 0.0000; neighbours 8 Ru at 2.93 Å, 6 Ho at 3.39 Å, 12 Pa at 4.79 Å
Ru ×8 at 0.7500 0.2500 0.2500; neighbours 4 Pa at 2.93 Å, 4 Ho at 2.93 Å, 6 Ru at 3.39 Å
Volume 77.7 Å³ per formula unit, formation energy -1.79 eV per formula unit

* * *

## Crystal structure (±3 kJ/mol per atom)

K3NdI6
Space group Fm-3m (No. 225), 40 atoms in the conventional cell
Cell: a = 12.599 Å
K ×8 at 0.7500 0.7500 0.2500
K ×4 at 0.0000 0.0000 0.0000
Nd ×4 at 0.5000 0.0000 0.0000
I ×24 at 0.2420 0.5000 0.0000
Volume 500.0 Å³ per formula unit, formation energy −1495 kJ/mol
Same arrangement of atoms: Rb3PrCl6, Rb3AlI6, Ca3WO6, Rb3SbBr6